BaSrNdWO6 polymorphs (calculated, from a machine-learned potential, ±6 kJ/mol)

A) F-43m, 151.3 Å³ per formula unit, relative energy 34.6 kJ/mol; a = 8.459 Å
   Ba: 12 O at 3.00 Å
   Sr: 12 O at 3.00 Å
   Nd: 6 O at 2.28 Å
   W: 6 O at 1.95 Å
   O: 1 W at 1.95 Å, 1 Nd at 2.28 Å, 2 Sr at 3.00 Å, 2 Ba at 3.00 Å
B) P1, 148.9 Å³ per formula unit, relative energy 0.2 kJ/mol; a = 8.352 Å, b = 8.381 Å, c = 8.507 Å, α = 89.8 °, β = 89.5 °, γ = 90.0 °
   Ba: 12 O at 2.63–3.59 Å
   Sr: 9 to 11 O at 2.52–3.38 Å
   Nd: 6 O at 2.26–2.37 Å
   W: 6 O at 1.91–2.02 Å
   O: 1 W at 1.91–2.02 Å, 1 Nd at 2.26–2.37 Å, 1 to 3 Sr at 2.52–3.38 Å, 1 to 3 Ba at 2.63–3.59 Å
C) P-1, 148.7 Å³ per formula unit, relative energy 0.0 kJ/mol; a = 5.975 Å, b = 5.982 Å, c = 8.321 Å, α = 89.2 °, β = 89.6 °, γ = 89.5 °
   Ba: 12 O at 2.68–3.56 Å
   Sr: 9 O at 2.56–3.35 Å
   Nd: 6 O at 2.29–2.34 Å
   W: 6 O at 1.93–2.01 Å
   O: 1 W at 1.93–2.01 Å, 1 Nd at 2.29–2.34 Å, 1 to 2 Sr at 2.56–3.35 Å, 2 Ba at 2.68–3.56 Å

---

Ba2NdWO6 polymorphs (±7 meV/atom)

1) Pn-3, 153.7 Å³ per formula unit, relative energy 0 meV/atom
   Ba: 12 O at 3.01 Å
   Ba: 12 O at 2.88–3.14 Å
   Nd: 6 O at 2.30 Å
   W: 6 O at 1.96 Å
   O: 1 W at 1.96 Å, 1 Nd at 2.30 Å, 4 Ba at 2.88–3.14 Å
2) Fm-3m, 153.9 Å³ per formula unit, relative energy 0 meV/atom
   Ba: 12 O at 3.01 Å
   Nd: 6 O at 2.29 Å
   W: 6 O at 1.96 Å
   O: 1 W at 1.96 Å, 1 Nd at 2.29 Å, 4 Ba at 3.01 Å

---

Ba6Cu12Nd2YO24 polymorphs

A) P2/m, 606.9 Å³ per formula unit, relative energy 0 meV/atom; a = 11.601 Å, b = 3.854 Å, c = 13.710 Å, β = 98.1 °
   Ba: 10 O at 2.74–2.98 Å
   Nd: 8 O at 2.43–2.45 Å
   Y: 8 O at 2.39 Å
   Cu: 4 to 5 O at 1.83–2.26 Å
   O: 2 to 3 Cu at 1.83–2.26 Å, 2 to 4 Ba at 2.74–2.98 Å, 0 to 2 Y at 2.39 Å, 0 to 2 Nd at 2.43–2.45 Å
B) Cmmm, 606.8 Å³ per formula unit, relative energy 0 meV/atom; a = 3.867 Å, b = 81.447 Å, c = 3.853 Å
   Ba: 10 O at 2.74–2.96 Å
   Nd: 8 O at 2.44 Å
   Y: 8 O at 2.39 Å
   Cu: 4 to 5 O at 1.82–2.27 Å
   O: 2 to 3 Cu at 1.82–2.27 Å, 2 to 4 Ba at 2.74–2.96 Å, 0 to 2 Y at 2.39 Å, 0 to 2 Nd at 2.44 Å

---

XNdZn2 (Fm-3m), X = Pr, Pm, Dy, Ho and Er (±5 kJ/mol per atom)

| compound | a (Å) | X–Zn distance (Å) | formation energy from the elements (kJ/mol) |
| --- | --- | --- | --- |
| PrNdZn2 | 7.293 | 3.16 | -132 |
| PmNdZn2 | 7.251 | 3.14 | -135 |
| DyNdZn2 | 7.183 | 3.11 | -136 |
| HoNdZn2 | 7.167 | 3.10 | -136 |
| ErNdZn2 | 7.154 | 3.10 | -135 |

---

Nd3Zn polymorphs (±0.6 kcal/mol)

a) P6_3/mmc, 108.8 Å³ per formula unit, relative energy 0.0 kcal/mol
   Nd: 14 Nd at 3.23–4.97 Å, 4 Zn at 3.25–3.44 Å
   Zn: 12 Nd at 3.25–3.44 Å

b) I4/mmm, 108.7 Å³ per formula unit, relative energy 2.8 kcal/mol
   Nd: 14 Nd at 3.33–4.91 Å, 4 Zn at 3.40 Å
   Nd: 4 Zn at 3.33 Å, 12 Nd at 3.40–4.71 Å
   Zn: 12 Nd at 3.33–3.40 Å

---

TNdZn2 (Fm-3m), T = La, Ce, Sm, Tm and Yb (±5 kJ/mol per atom)

compound,a (Å),volume per formula unit (Å³),T–Zn distance (Å),formation energy from the elements (kJ/mol)
LaNdZn2,7.387,100.8,3.20,-119
CeNdZn2,7.325,98.3,3.17,-122
SmNdZn2,7.239,94.9,3.13,-135
TmNdZn2,7.147,91.3,3.09,-133
YbNdZn2,7.250,95.3,3.14,-117